Median bond lengths in relaxed crystals (computed)

| bond | neighbours | average length, median (Å) | average length, middle 80% (Å) | crystals | example |
| --- | --- | --- | --- | --- | --- |
| Hg–Cl | 2 | 2.28 | 2.25–2.96 | 6 | HgN4Cl2O6 |
| Hg–Cl | 4 | 2.48 | 2.47–2.51 | 7 | CsHgCl3 |
| Hg–Cl | 6 | 2.75 | 2.65–2.84 | 31 | HgMo6Cl14 |